Crystal structure (calculated, machine-learned potential, ±0.7 kcal/mol per atom)

Hg2NSCl3O3
Space group P2_1 (No. 4), 20 atoms in the conventional cell
Cell: a = 6.185 Å, b = 5.164 Å, c = 15.123 Å, β = 101.62 °
Hg ×2 at 0.0559 0.7340 0.6079; neighbours 4 Cl at 2.57–3.21 Å
Hg ×2 at 0.5872 0.1846 0.6719; neighbours 4 Cl at 2.26–3.22 Å
S ×2 at 0.1787 0.8837 0.8588; neighbours 3 O at 1.42 Å
N ×2 at 0.7377 0.6772 0.9789
Cl ×2 at 0.9414 0.7371 0.3859; neighbours 4 Hg at 2.57–3.22 Å
Cl ×2 at 0.5367 0.8534 0.5690; neighbours 3 Hg at 2.29–3.21 Å
Cl ×2 at 0.6368 0.5120 0.7731; neighbours 1 Hg at 2.26 Å
O ×2 at 0.3629 0.9967 0.8308; neighbours 1 S at 1.42 Å
O ×2 at 0.9669 0.9975 0.8315; neighbours 1 S at 1.42 Å
O ×2 at 0.2054 0.6570 0.9126; neighbours 1 S at 1.42 Å
Volume 236.6 Å³ per formula unit, formation energy -51 kcal/mol

* * *

Crystal structures

### HgCl2O6
Space group P2_1 (No. 4), 18 atoms in the conventional cell
Cell: a = 5.590 Å, b = 5.444 Å, c = 8.888 Å, β = 102.04 °
Hg ×2 at 0.5508 0.7234 0.1920
Cl ×2 at 0.7950 0.2343 0.5928
Cl ×2 at 0.1514 0.7178 0.8691
O ×2 at 0.6010 0.0482 0.6057
O ×2 at 0.7586 0.4259 0.7069
O ×2 at 0.6634 0.4130 0.0508
O ×2 at 0.7316 0.1079 0.2503
O ×2 at 0.0348 0.1143 0.6485
O ×2 at 0.1562 0.5364 0.9912
Volume 132.3 Å³ per formula unit, formation energy -4 kcal/mol

### Hg3Cl2O10
Space group C2/c (No. 15), 60 atoms in the conventional cell
Cell: a = 18.784 Å, b = 4.903 Å, c = 10.113 Å, β = 94.10 °
Hg ×8 at 0.9332 0.0185 0.9897
Hg ×4 at 0.7500 0.7500 0.0000
Cl ×8 at 0.8675 0.4219 0.2367
O ×8 at 0.6822 0.4385 0.0199
O ×8 at 0.7979 0.5101 0.2690
O ×8 at 0.8690 0.1253 0.2277
O ×8 at 0.9209 0.5065 0.3372
O ×8 at 0.8830 0.5340 0.1096
Volume 232.3 Å³ per formula unit, formation energy 16 kcal/mol